Crystal structures (calculated, ±0.05 eV/atom)

### MgLaFeO3
Space group Amm2 (No. 38), 12 atoms in the conventional cell
Cell: a = 3.938 Å, b = 3.993 Å, c = 11.146 Å
La ×2; neighbours 6 O at 2.28–2.65 Å
Mg ×2; neighbours 5 O at 2.01–2.07 Å
Fe ×2; neighbours 3 O at 2.01–2.12 Å
O ×2; neighbours 2 Fe at 2.01 Å, 1 Mg at 2.06 Å, 2 La at 2.65 Å
O ×2; neighbours 2 Mg at 2.07 Å, 2 La at 2.28 Å
O ×2; neighbours 2 Mg at 2.01 Å, 1 Fe at 2.12 Å, 2 La at 2.48 Å
Volume 87.6 Å³ per formula unit, formation energy -2.440 eV/atom

### Mo7S8
Space group P1 (No. 1), 30 atoms in the conventional cell
Cell: a = 6.403 Å, b = 6.447 Å, c = 12.940 Å, α = 94.83 °, β = 95.47 °, γ = 99.78 °
Mo ×1; neighbours 6 S at 2.38–2.66 Å, 1 Mo at 2.82 Å
Mo ×1; neighbours 5 S at 2.40–2.64 Å, 4 Mo at 2.66–2.71 Å
Mo ×1; neighbours 5 S at 2.34–2.48 Å, 4 Mo at 2.64–2.78 Å
Mo ×1; neighbours 5 S at 2.40–2.50 Å, 5 Mo at 2.64–2.82 Å
Mo ×1; neighbours 5 S at 2.41–2.65 Å, 4 Mo at 2.64–2.76 Å
Mo ×1; neighbours 5 S at 2.39–2.57 Å, 4 Mo at 2.69–2.74 Å
Mo ×1; neighbours 5 S at 2.34–2.57 Å, 4 Mo at 2.64–2.78 Å
Mo ×1; neighbours 5 S at 2.37–2.50 Å, 4 Mo at 2.66–2.75 Å
Mo ×1; neighbours 5 S at 2.37–2.61 Å, 4 Mo at 2.65–2.73 Å
Mo ×1; neighbours 5 S at 2.37–2.56 Å, 4 Mo at 2.68–2.75 Å
Mo ×1; neighbours 5 S at 2.40–2.50 Å, 4 Mo at 2.64–2.73 Å
Mo ×1; neighbours 5 S at 2.36–2.53 Å, 4 Mo at 2.64–2.72 Å
Mo ×1; neighbours 5 S at 2.43–2.51 Å, 4 Mo at 2.64–2.73 Å
Mo ×1; neighbours 6 S at 2.38–2.74 Å
S ×1; neighbours 5 Mo at 2.39–2.64 Å
S ×1; neighbours 5 Mo at 2.34–2.48 Å
S ×1; neighbours 4 Mo at 2.40–2.50 Å
S ×1; neighbours 4 Mo at 2.46–2.64 Å
S ×1; neighbours 5 Mo at 2.43–2.65 Å
S ×1; neighbours 5 Mo at 2.34–2.50 Å
S ×1; neighbours 4 Mo at 2.40–2.53 Å
S ×1; neighbours 5 Mo at 2.41–2.64 Å
S ×1; neighbours 5 Mo at 2.43–2.66 Å
S ×1; neighbours 5 Mo at 2.41–2.53 Å
S ×1; neighbours 4 Mo at 2.36–2.50 Å
S ×1; neighbours 5 Mo at 2.46–2.74 Å
S ×1; neighbours 4 Mo at 2.40–2.49 Å
S ×1; neighbours 4 Mo at 2.45–2.63 Å
S ×1; neighbours 4 Mo at 2.37–2.47 Å
S ×1; neighbours 4 Mo at 2.37–2.50 Å
Volume 260.6 Å³ per formula unit, formation energy -0.662 eV/atom

### Mg14CuB
Space group Amm2 (No. 38), 32 atoms in the conventional cell
Cell: a = 9.526 Å, b = 6.535 Å, c = 10.758 Å
Mg ×2; neighbours 12 Mg at 3.03–3.52 Å
Mg ×2; neighbours 12 Mg at 3.06–3.43 Å
Mg ×4; neighbours 1 B at 2.42 Å, 1 Cu at 2.61 Å, 10 Mg at 2.87–3.40 Å
Mg ×4; neighbours 12 Mg at 3.03–3.52 Å
Mg ×8; neighbours 1 B at 2.59 Å, 1 Cu at 2.64 Å, 11 Mg at 3.06–3.52 Å
Mg ×4; neighbours 1 Cu at 2.92 Å, 11 Mg at 2.93–3.27 Å
Mg ×4; neighbours 11 Mg at 2.87–3.29 Å
Cu ×2; neighbours 8 Mg at 2.61–2.92 Å
B ×2; neighbours 6 Mg at 2.42–2.59 Å
Volume 334.9 Å³ per formula unit, formation energy 0.146 eV/atom

### NbW2Tc
Space group Immm (No. 71), 8 atoms in the conventional cell
Cell: a = 3.159 Å, b = 4.460 Å, c = 8.995 Å
Nb ×2; neighbours 4 Tc at 2.73 Å, 8 W at 2.76–3.16 Å, 2 Nb at 3.16 Å
Tc ×2; neighbours 4 Nb at 2.73 Å, 8 W at 2.74–3.18 Å, 2 Tc at 3.16 Å
W ×4; neighbours 6 W at 2.73–3.16 Å, 4 Tc at 2.74–3.18 Å, 4 Nb at 2.76–3.16 Å
Volume 63.4 Å³ per formula unit, formation energy -0.102 eV/atom